## Crystal structures (calculated, machine-learned potential, ±0.03 eV per atom)

### Na2PrO3
Space group P1 (No. 1), 72 atoms in the conventional cell
Cell: a = 6.723 Å, b = 8.640 Å, c = 18.878 Å, α = 87.67 °, β = 84.03 °, γ = 67.11 °
Na: neighbours 4 to 5 O at 2.15–2.78 Å
Pr: neighbours 6 to 8 O at 2.01–3.35 Å
O: neighbours 1 to 3 Pr at 2.01–3.35 Å, 1 to 5 Na at 2.15–2.78 Å
Volume 83.7 Å³ per formula unit, formation energy -13.86 eV per formula unit

---

### NaPr2RuO6
Space group P2_1/c (No. 14), 20 atoms in the conventional cell
Cell: a = 5.483 Å, b = 5.899 Å, c = 9.517 Å, β = 124.26 °
Na ×2 at 0.0000 0.0000 0.5000
Pr ×4 at 0.7724 0.0719 0.7526
Ru ×2 at 0.5000 0.5000 0.5000
O ×4 at 0.8441 0.3277 0.5512
O ×4 at 0.6155 0.4505 0.7321
O ×4 at 0.7310 0.7815 0.5668
Volume 127.2 Å³ per formula unit, formation energy -25.86 eV per formula unit

---

### NaPrSe2O10
Space group P-1 (No. 2), 56 atoms in the conventional cell
Cell: a = 6.777 Å, b = 10.260 Å, c = 12.141 Å, α = 107.76 °, β = 90.59 °, γ = 90.96 °
Na ×2 at 0.6658 0.7124 0.9164
Na ×2 at 0.1582 0.2872 0.5764
Pr ×2 at 0.3480 0.7323 0.6276
Pr ×2 at 0.8666 0.2673 0.8666
Se ×2 at 0.8472 0.8886 0.7023
Se ×2 at 0.3433 0.1118 0.7914
Se ×2 at 0.6481 0.4456 0.6477
Se ×2 at 0.1532 0.5620 0.8551
O ×2 at 0.8253 0.8523 0.8212
O ×2 at 0.3156 0.1553 0.6762
O ×2 at 0.5589 0.1592 0.8546
O ×2 at 0.0118 0.7970 0.6139
O ×2 at 0.8356 0.4095 0.5597
O ×2 at 0.3381 0.6054 0.9484
O ×2 at 0.3086 0.9535 0.9836
O ×2 at 0.8169 0.0470 0.5127
O ×2 at 0.6073 0.6090 0.7041
O ×2 at 0.1192 0.3979 0.7925
O ×2 at 0.6771 0.3798 0.7527
O ×2 at 0.1768 0.6347 0.7544
O ×2 at 0.9626 0.6145 0.9390
O ×2 at 0.4617 0.3801 0.5590
O ×2 at 0.3190 0.9455 0.7643
O ×2 at 0.9053 0.0515 0.7278
O ×2 at 0.3326 0.8886 0.4763
O ×2 at 0.8449 0.1066 0.0145
O ×2 at 0.6456 0.8548 0.6213
O ×2 at 0.1874 0.1842 0.8943
Volume 200.9 Å³ per formula unit, formation energy -20.53 eV per formula unit

---

### NaSrPrSeO6
Space group F-43m (No. 216), 40 atoms in the conventional cell
Cell: a = 8.094 Å
Na ×4 at 0.0000 0.5000 0.0000
Sr ×4 at 0.0000 0.5000 0.5000
Pr ×4 at 0.2500 0.7500 0.2500
Se ×4 at 0.7500 0.7500 0.2500
O ×24 at 0.0297 0.2500 0.2500
Volume 132.6 Å³ per formula unit, formation energy -22.38 eV per formula unit